## Crystal structures (computed, machine-learned potential, ±0.03 eV per atom)

Na6FeSe4
Space group P6_3mc (No. 186), 22 atoms in the conventional cell
Cell: a = 9.273 Å, c = 7.127 Å
Na ×6; neighbours 4 Se at 2.83–3.01 Å
Na ×6; neighbours 6 Se at 2.91–3.56 Å
Fe ×2; neighbours 4 Se at 2.49 Å
Se ×2; neighbours 1 Fe at 2.49 Å, 9 Na at 2.91–3.56 Å
Se ×6; neighbours 1 Fe at 2.49 Å, 7 Na at 2.83–3.28 Å
Volume 265.3 Å³ per formula unit, formation energy -12.23 eV per formula unit

Ti3P4N2O16
Space group P2_1 (No. 4), 50 atoms in the conventional cell
Cell: a = 4.774 Å, b = 16.597 Å, c = 8.453 Å, β = 92.54 °
Ti ×2; neighbours 5 O at 1.79–2.15 Å
Ti ×2; neighbours 6 O at 1.86–2.21 Å
Ti ×2; neighbours 5 O at 1.82–1.97 Å
P ×2; neighbours 4 O at 1.51–1.56 Å
P ×2; neighbours 4 O at 1.44–1.64 Å
P ×2; neighbours 4 O at 1.44–1.66 Å
P ×2; neighbours 4 O at 1.53–1.55 Å
N ×2
N ×2
O ×2; neighbours 1 P at 1.51 Å, 1 Ti at 1.95 Å
O ×2; neighbours 1 P at 1.55 Å, 1 Ti at 1.88 Å
O ×2; neighbours 1 P at 1.56 Å, 1 Ti at 1.82 Å
O ×2; neighbours 1 P at 1.52 Å, 1 Ti at 1.95 Å
O ×2; neighbours 1 P at 1.64 Å, 1 Ti at 1.79 Å
O ×2; neighbours 1 P at 1.54 Å, 1 Ti at 1.89 Å
O ×2; neighbours 1 P at 1.64 Å, 2 Ti at 1.97–2.15 Å
O ×2; neighbours 1 P at 1.44 Å
O ×2; neighbours 1 P at 1.66 Å, 2 Ti at 1.86–2.21 Å
O ×2; neighbours 1 P at 1.55 Å, 1 Ti at 1.92 Å
O ×2; neighbours 1 P at 1.56 Å, 1 Ti at 1.86 Å
O ×2; neighbours 1 P at 1.44 Å
O ×2; neighbours 1 P at 1.53 Å, 1 Ti at 1.91 Å
O ×2; neighbours 1 P at 1.53 Å, 1 Ti at 1.87 Å
O ×2; neighbours 1 P at 1.53 Å, 1 Ti at 1.92 Å
O ×2; neighbours 1 P at 1.55 Å, 1 Ti at 1.86 Å
Volume 334.6 Å³ per formula unit, formation energy -50.56 eV per formula unit